## Sn3Ge polymorphs (calculated, ±7 meV/atom)

1) Fm-3m, 96.6 Å³ per formula unit, energy above the lowest 6 meV/atom
   Sn: 4 Ge at 3.15 Å, 4 Sn at 3.15 Å
   Sn: 8 Sn at 3.15 Å
   Ge: 8 Sn at 3.15 Å

2) Pm-3m, 98.0 Å³ per formula unit, energy above the lowest 8 meV/atom
   Sn: 8 Sn at 3.26 Å

3) C2/m, 97.0 Å³ per formula unit, energy above the lowest 0 meV/atom
   Sn: 4 Ge at 3.16–3.18 Å, 4 Sn at 3.17 Å
   Sn: 8 Sn at 3.17 Å
   Ge: 8 Sn at 3.16–3.18 Å

---

## Sn3O2F2 polymorphs

A) P-1, 130.2 Å³ per formula unit, energy above the lowest 1 meV/atom; a = 5.520 Å, b = 6.356 Å, c = 15.578 Å, α = 80.1 °, β = 89.0 °, γ = 75.4 °
   Sn: 2 to 4 O at 2.09–2.34 Å, 1 to 2 F at 2.01–2.77 Å
   O: 4 Sn at 2.09–2.34 Å
   F: 1 to 3 Sn at 2.01–2.77 Å
B) P1, 140.9 Å³ per formula unit, energy above the lowest 0 meV/atom; a = 5.317 Å, b = 8.515 Å, c = 12.478 Å, α = 90.0 °, β = 94.1 °, γ = 90.4 °
   Sn: 0 to 2 F at 2.06–2.47 Å, 2 to 4 O at 2.13–2.28 Å
   O: 4 Sn at 2.13–2.28 Å
   F: 2 Sn at 2.06–2.47 Å

---

## Sn3P polymorphs (±3 kJ/mol)

1) Pm-3m, 95.2 Å³ per formula unit, energy above the lowest 93.4 kJ/mol; a = 4.565 Å
   Sn (0.500, 0.000, 0.500): 8 Sn at 3.23 Å
   P (0.000, 0.000, 0.000): no near neighbours

2) P2_1, 100.2 Å³ per formula unit, energy above the lowest 0.0 kJ/mol; a = 5.936 Å, b = 5.870 Å, c = 6.455 Å, β = 117.0 °
   Sn (0.819, 0.260, 0.768): 1 P at 2.62 Å, 4 Sn at 2.99–3.09 Å
   Sn (0.612, 0.211, 0.236): 2 P at 2.60–2.66 Å, 3 Sn at 2.96–3.09 Å
   Sn (0.137, 0.261, 0.301): 1 P at 2.74 Å, 5 Sn at 2.96–3.08 Å
   P (0.618, 0.768, 0.224): 4 Sn at 2.60–2.74 Å

3) Fm-3m, 92.2 Å³ per formula unit, energy above the lowest 95.7 kJ/mol; a = 7.172 Å
   Sn (0.750, 0.250, 0.250): 4 Sn at 3.11 Å
   Sn (0.000, 0.000, 0.000): 8 Sn at 3.11 Å
   P (0.000, 0.500, 0.000): no near neighbours